# Crystal structure (computed, ±0.03 eV per atom)

### NaMo4O6
Space group P1 (No. 1), 22 atoms in the conventional cell
Cell: a = 3.398 Å, b = 8.645 Å, c = 8.785 Å, α = 89.52 °, β = 87.55 °, γ = 85.69 °
Na ×1 at 0.6190 0.4980 0.5029; neighbours 6 O at 2.14–2.84 Å
Na ×1 at 0.9689 0.0002 0.9997; neighbours 8 O at 2.27–2.85 Å
Mo ×1 at 0.0417 0.3790 0.1109; neighbours 5 O at 2.08–2.29 Å, 2 Mo at 2.48–2.88 Å
Mo ×1 at 0.9216 0.8308 0.4771; neighbours 4 O at 1.92–2.19 Å, 3 Mo at 2.55–2.62 Å
Mo ×1 at 0.0202 0.1687 0.5227; neighbours 4 O at 1.92–2.19 Å, 3 Mo at 2.55–2.62 Å
Mo ×1 at 0.9034 0.6217 0.8889; neighbours 5 O at 2.07–2.29 Å, 2 Mo at 2.49–2.88 Å
Mo ×1 at 0.5602 0.0499 0.3303; neighbours 4 O at 1.90–2.17 Å, 3 Mo at 2.55–2.62 Å
Mo ×1 at 0.5603 0.6697 0.1417; neighbours 5 O at 1.94–2.34 Å, 1 Mo at 2.49 Å
Mo ×1 at 0.3797 0.3307 0.8576; neighbours 5 O at 1.94–2.33 Å, 1 Mo at 2.48 Å
Mo ×1 at 0.3807 0.9502 0.6695; neighbours 4 O at 1.90–2.16 Å, 3 Mo at 2.55–2.62 Å
O ×1 at 0.4308 0.5357 0.7721; neighbours 3 Mo at 1.94–2.13 Å, 1 Na at 2.44 Å
O ×1 at 0.5145 0.4644 0.2277; neighbours 3 Mo at 1.94–2.12 Å, 1 Na at 2.48 Å
O ×1 at 0.4405 0.7389 0.5374; neighbours 3 Mo at 1.92–2.16 Å, 1 Na at 2.14 Å
O ×1 at 0.4982 0.2615 0.4627; neighbours 3 Mo at 1.92–2.17 Å, 1 Na at 2.15 Å
O ×1 at 0.5755 0.2520 0.0531; neighbours 3 Mo at 1.97–2.09 Å, 1 Na at 2.50 Å
O ×1 at 0.5271 0.9054 0.1707; neighbours 2 Mo at 1.90–2.05 Å, 2 Na at 2.27–2.55 Å
O ×1 at 0.4119 0.0947 0.8292; neighbours 2 Mo at 1.90–2.05 Å, 2 Na at 2.27–2.55 Å
O ×1 at 0.3684 0.7486 0.9459; neighbours 3 Mo at 1.96–2.10 Å, 1 Na at 2.51 Å
O ×1 at 0.0323 0.1700 0.2733; neighbours 4 Mo at 2.02–2.29 Å, 1 Na at 2.85 Å
O ×1 at 0.9781 0.7026 0.2946; neighbours 3 Mo at 1.95–2.34 Å, 1 Na at 2.84 Å
O ×1 at 0.9089 0.8300 0.7267; neighbours 4 Mo at 2.02–2.29 Å, 1 Na at 2.85 Å
O ×1 at 0.9581 0.2973 0.7055; neighbours 3 Mo at 1.96–2.33 Å, 1 Na at 2.71 Å
Volume 128.6 Å³ per formula unit, formation energy -16.76 eV per formula unit